## Crystal structure (computed, ±0.05 eV/atom)

### IrGe4
Space group P3_121 (No. 152), 15 atoms in the conventional cell
Cell: a = 6.187 Å, c = 7.767 Å
Ge ×3 at 0.0000 0.6177 0.6667; neighbours 2 Ir at 2.55 Å, 3 Ge at 2.55–2.85 Å
Ge ×3 at 0.0000 0.0787 0.6667; neighbours 2 Ir at 2.59 Å, 7 Ge at 2.72–2.85 Å
Ge ×6 at 0.7803 0.2654 0.8850; neighbours 2 Ir at 2.51 Å, 3 Ge at 2.55–2.82 Å
Ir ×3 at 0.6829 0.6829 0.5000; neighbours 8 Ge at 2.51–2.59 Å
Volume 85.8 Å³ per formula unit, formation energy -0.152 eV/atom